# Crystal structures (computed, machine-learned potential, ±0.05 eV/atom)

### PbGe7N10
Space group Pc (No. 7), 36 atoms in the conventional cell
Cell: a = 7.229 Å, b = 7.029 Å, c = 10.220 Å, β = 105.81 °
Ge ×2 at 0.5413 0.4717 0.8276
Ge ×2 at 0.3529 0.5269 0.0178
Ge ×2 at 0.1094 0.8960 0.0804
Ge ×2 at 0.6670 0.8690 0.9959
Ge ×2 at 0.8543 0.1255 0.8126
Ge ×2 at 0.2975 0.1186 0.8879
Ge ×2 at 0.4871 0.8693 0.6919
Pb ×2 at 0.9289 0.5591 0.5844
N ×2 at 0.7682 0.3517 0.8566
N ×2 at 0.5728 0.6289 0.9798
N ×2 at 0.3223 0.3713 0.8668
N ×2 at 0.1415 0.6564 0.0244
N ×2 at 0.2861 0.9999 0.7283
N ×2 at 0.4499 0.6139 0.6740
N ×2 at 0.8859 0.8805 0.1363
N ×2 at 0.0805 0.0855 0.9470
N ×2 at 0.7047 0.9187 0.8285
N ×2 at 0.4921 0.0315 0.0290
Volume 249.8 Å³ per formula unit, formation energy -0.022 eV/atom

### PbGeN2
Space group Pbca (No. 61), 64 atoms in the conventional cell
Cell: a = 5.414 Å, b = 10.801 Å, c = 15.803 Å
Ge ×8 at 0.2672 0.9982 0.1883
Ge ×8 at 0.2638 0.2612 0.0621
Pb ×8 at 0.2601 0.9961 0.4344
Pb ×8 at 0.2283 0.2479 0.3156
N ×8 at 0.0583 0.4533 0.2864
N ×8 at 0.0895 0.3013 0.4714
N ×8 at 0.1263 0.4103 0.0947
N ×8 at 0.3160 0.1649 0.1601
Volume 57.8 Å³ per formula unit, formation energy 0.215 eV/atom

### PbGeN2
Space group P4/nmm (No. 129), 8 atoms in the conventional cell, origin choice 2
Cell: a = 3.774 Å, c = 7.535 Å
Ge ×2 at 0.2500 0.2500 0.5957
Pb ×2 at 0.2500 0.2500 0.1498
N ×2 at 0.2500 0.7500 0.5000
N ×2 at 0.2500 0.2500 0.8420
Volume 53.7 Å³ per formula unit, formation energy 0.442 eV/atom

### PbGeN2
Space group P2_1/c (No. 14), 16 atoms in the conventional cell
Cell: a = 5.511 Å, b = 8.695 Å, c = 5.956 Å, β = 109.24 °
Ge ×4 at 0.0567 0.6515 0.5040
Pb ×4 at 0.6571 0.5012 0.8091
N ×4 at 0.7536 0.9611 0.9553
N ×4 at 0.1585 0.7774 0.7590
Volume 67.4 Å³ per formula unit, formation energy 0.255 eV/atom